Be3Cu polymorphs (calculated, ±0.6 kcal/mol)

1) R3m, 35.0 Å³ per formula unit, relative energy 0.0 kcal/mol; a = 4.202 Å, c = 20.577 Å
   Be (0.667, 0.833, 0.396): 6 Be at 2.09 Å, 4 Cu at 2.42–2.47 Å
   Be (0.000, 0.500, 0.562): 6 Be at 2.10 Å, 5 Cu at 2.46–2.52 Å
   Be (0.333, 0.667, 0.479): 6 Be at 2.09 Å, 3 Cu at 2.46 Å
   Be (0.667, 0.333, 0.646): 6 Be at 2.10 Å, 6 Cu at 2.47 Å
   Be (0.667, 0.333, 0.458): 4 Cu at 2.51–2.56 Å
   Cu (0.000, 0.000, 0.625): 12 Be at 2.46 Å, 4 Cu at 2.60 Å
   Cu (0.667, 0.333, 0.336): 13 Be at 2.44–2.52 Å, 3 Cu at 2.60 Å
   Cu (0.000, 0.000, 0.498): 15 Be at 2.42–2.56 Å, 1 Cu at 2.61 Å
2) Fm-3m, 35.3 Å³ per formula unit, relative energy 6.0 kcal/mol; a = 5.205 Å
   Be (0.250, 0.250, 0.750): 4 Cu at 2.25 Å, 4 Be at 2.25 Å
   Be (0.000, 0.000, 0.000): 8 Be at 2.25 Å, 6 Cu at 2.60 Å
   Cu (0.000, 0.500, 0.000): 14 Be at 2.25–2.60 Å

Be3Fe4Si3TeO12 polymorphs (±7 meV/atom)

a) Ccc2, 287.1 Å³ per formula unit, relative energy 0 meV/atom
   Be: 4 O at 1.62 Å
   Fe: 3 O at 1.99–2.05 Å, 1 Te at 2.66 Å
   Si: 4 O at 1.62 Å
   Te: 4 Fe at 2.66 Å
   O: 1 Be at 1.62 Å, 1 Si at 1.62 Å, 1 Fe at 1.99–2.05 Å

b) Cc, 287.1 Å³ per formula unit, relative energy 0 meV/atom
   Be: 4 O at 1.62–1.64 Å
   Fe: 3 O at 1.99–2.06 Å, 1 Te at 2.65–2.67 Å
   Si: 4 O at 1.62 Å
   Te: 4 Fe at 2.65–2.67 Å
   O: 1 Si at 1.62 Å, 1 Be at 1.62–1.64 Å, 1 Fe at 1.99–2.06 Å

Be3N2 polymorphs (±0.8 kcal/mol)

1) P6_3/mmc, 33.7 Å³ per formula unit, relative energy 3.4 kcal/mol
   Be: 4 N at 1.67–1.80 Å
   Be: 3 N at 1.63 Å
   N: 6 Be at 1.80 Å
   N: 5 Be at 1.63–1.67 Å
2) P-3m1, 31.5 Å³ per formula unit, relative energy 25.4 kcal/mol
   Be: 6 N at 2.00 Å
   Be: 4 N at 1.68–1.83 Å
   N: 7 Be at 1.68–2.00 Å
3) R3m, 33.7 Å³ per formula unit, relative energy 6.1 kcal/mol
   Be: 3 N at 1.64 Å
   Be: 4 N at 1.65–1.83 Å
   Be: 4 N at 1.68–1.77 Å
   N: 5 Be at 1.64–1.68 Å
   N: 6 Be at 1.77–1.83 Å
4) Ia-3, 33.2 Å³ per formula unit, relative energy 0.0 kcal/mol
   Be: 4 N at 1.69–1.78 Å
   N: 6 Be at 1.69–1.78 Å
   N: 6 Be at 1.74 Å

Be3Ni polymorphs (±0.6 kcal/mol)

a) I4/mmm, 33.6 Å³ per formula unit, relative energy 0.0 kcal/mol
   Be: 8 Be at 2.22–2.32 Å, 4 Ni at 2.32 Å
   Be: 4 Ni at 2.22 Å, 8 Be at 2.32 Å
   Ni: 12 Be at 2.22–2.32 Å
b) P6_3/mmc, 33.7 Å³ per formula unit, relative energy 0.3 kcal/mol
   Be: 8 Be at 2.27–2.30 Å, 4 Ni at 2.27–2.29 Å
   Ni: 12 Be at 2.27–2.29 Å